Crystal structure (calculated, ±0.7 kcal/mol per atom)

CaSnS3
Space group P1 (No. 1), 30 atoms in the conventional cell
Cell: a = 6.900 Å, b = 10.461 Å, c = 12.530 Å, α = 113.63 °, β = 90.09 °, γ = 100.51 °
Ca ×1; neighbours 6 S at 2.82–3.02 Å
Ca ×1; neighbours 6 S at 2.68–3.54 Å
Ca ×1; neighbours 5 S at 2.73–2.92 Å
Ca ×1; neighbours 8 S at 2.72–3.60 Å
Ca ×1; neighbours 7 S at 2.74–2.96 Å
Ca ×1; neighbours 6 S at 2.72–3.02 Å
Sn ×1; neighbours 4 S at 2.35–2.47 Å
Sn ×1; neighbours 4 S at 2.56–3.16 Å
Sn ×1; neighbours 4 S at 2.56–3.24 Å
Sn ×1; neighbours 4 S at 2.37–2.43 Å
Sn ×1; neighbours 5 S at 2.40–2.65 Å
Sn ×1; neighbours 4 S at 2.35–2.49 Å
S ×1; neighbours 2 S at 2.06–2.10 Å, 2 Ca at 2.91–3.60 Å
S ×1; neighbours 1 S at 2.10 Å, 1 Sn at 2.47 Å, 2 Ca at 2.96–3.07 Å
S ×1; neighbours 1 Sn at 2.36 Å, 3 Ca at 2.76–3.32 Å
S ×1; neighbours 2 Sn at 2.43–2.76 Å, 2 Ca at 2.68–2.78 Å
S ×1; neighbours 2 Sn at 2.40–2.56 Å, 2 Ca at 3.02–3.54 Å
S ×1; neighbours 2 Sn at 2.59–2.65 Å, 2 Ca at 2.77–2.84 Å
S ×1; neighbours 2 Sn at 2.43–2.63 Å, 1 Ca at 2.92 Å
S ×1; neighbours 2 Sn at 2.37–2.65 Å, 1 Ca at 2.90 Å
S ×1; neighbours 3 Sn at 2.35–3.16 Å
S ×1; neighbours 1 Sn at 2.37 Å, 2 Ca at 2.88–2.91 Å
S ×1; neighbours 2 Sn at 2.40–3.24 Å, 3 Ca at 3.01–3.05 Å
S ×1; neighbours 1 Sn at 2.41 Å, 3 Ca at 2.71–2.86 Å
S ×1; neighbours 1 Sn at 2.40 Å, 3 Ca at 2.73–2.95 Å
S ×1; neighbours 2 Sn at 2.45–2.49 Å, 2 Ca at 2.96 Å
S ×1; neighbours 1 Sn at 2.50 Å, 3 Ca at 2.72–2.80 Å
S ×1; neighbours 1 S at 2.06 Å, 2 Ca at 2.77–2.84 Å
S ×1; neighbours 1 Sn at 2.37 Å, 3 Ca at 2.80–2.82 Å
S ×1; neighbours 1 Sn at 2.35 Å, 2 Ca at 2.83–2.91 Å
Volume 135.3 Å³ per formula unit, formation energy -125 kcal/mol